## Crystal structures (computed, ±0.05 eV per atom)

KOsSn
Space group F-43m (No. 216), 12 atoms in the conventional cell
Cell: a = 6.634 Å
K ×4; neighbours 4 Os at 2.87 Å, 6 Sn at 3.32 Å, 12 K at 4.69 Å
Sn ×4; neighbours 4 Os at 2.87 Å, 6 K at 3.32 Å
Os ×4; neighbours 4 Sn at 2.87 Å, 4 K at 2.87 Å
Volume 73.0 Å³ per formula unit, formation energy 3.57 eV per formula unit

Mg14CrBO16
Space group P4mm (No. 99), 32 atoms in the conventional cell
Cell: a = 8.475 Å, c = 4.144 Å
Mg ×2; neighbours 6 O at 1.93–2.23 Å
Mg ×4; neighbours 6 O at 2.07–2.16 Å
Mg ×4; neighbours 6 O at 2.08–2.23 Å
Mg ×4; neighbours 6 O at 2.07–2.18 Å
Cr ×1; neighbours 6 O at 2.00–2.07 Å
B ×1; neighbours 1 O at 1.33 Å
O ×4; neighbours 1 Cr at 2.00 Å, 5 Mg at 2.08–2.23 Å
O ×4; neighbours 5 Mg at 1.93–2.09 Å
O ×4; neighbours 6 Mg at 2.07–2.13 Å
O ×1; neighbours 2 Cr at 2.07 Å, 4 Mg at 2.16 Å
O ×2; neighbours 6 Mg at 2.07–2.14 Å
O ×1; neighbours 1 B at 1.33 Å, 4 Mg at 2.23 Å
Volume 297.7 Å³ per formula unit, formation energy -90.66 eV per formula unit

K2Li2NiO4
Space group P1 (No. 1), 36 atoms in the conventional cell
Cell: a = 5.499 Å, b = 8.836 Å, c = 10.147 Å, α = 92.15 °, β = 97.28 °, γ = 90.76 °
K ×1; neighbours 9 O at 2.72–3.53 Å
K ×1; neighbours 8 O at 2.60–3.53 Å
K ×1; neighbours 9 O at 2.67–3.42 Å
K ×1; neighbours 7 O at 2.70–3.26 Å
K ×1; neighbours 8 O at 2.54–3.42 Å
K ×1; neighbours 7 O at 2.64–3.28 Å
K ×1; neighbours 7 O at 2.66–3.40 Å
K ×1; neighbours 7 O at 2.57–3.41 Å
Li ×1; neighbours 4 O at 1.92–2.10 Å
Li ×1; neighbours 4 O at 1.90–1.97 Å
Li ×1; neighbours 4 O at 1.89–2.04 Å
Li ×1; neighbours 4 O at 1.92–1.95 Å
Li ×1; neighbours 4 O at 1.87–2.14 Å
Li ×1; neighbours 4 O at 1.88–2.06 Å
Li ×1; neighbours 4 O at 1.85–1.95 Å
Li ×1; neighbours 4 O at 1.90–2.13 Å
Ni ×1; neighbours 4 O at 1.75–1.82 Å
Ni ×1; neighbours 4 O at 1.74–1.90 Å
Ni ×1; neighbours 4 O at 1.76–1.83 Å
Ni ×1; neighbours 4 O at 1.78–1.83 Å
O ×1; neighbours 1 Ni at 1.75 Å, 5 K at 2.54–2.95 Å
O ×1; neighbours 1 Ni at 1.78 Å, 2 Li at 1.87–1.88 Å, 3 K at 2.60–3.28 Å
O ×1; neighbours 1 Ni at 1.74 Å, 1 Li at 2.00 Å, 4 K at 2.69–2.90 Å
O ×1; neighbours 1 Ni at 1.76 Å, 2 Li at 1.91–1.96 Å, 3 K at 2.72–2.86 Å
O ×1; neighbours 1 Ni at 1.75 Å, 1 Li at 2.03 Å, 6 K at 2.73–3.41 Å
O ×1; neighbours 1 Ni at 1.90 Å, 4 Li at 1.90–2.10 Å, 2 K at 2.63–3.21 Å
O ×1; neighbours 1 Ni at 1.78 Å, 1 Li at 1.92 Å, 4 K at 2.63–2.78 Å
O ×1; neighbours 1 Ni at 1.78 Å, 2 Li at 1.90–2.06 Å, 4 K at 2.72–3.53 Å
O ×1; neighbours 1 Ni at 1.82 Å, 2 Li at 1.89–1.98 Å, 4 K at 2.71–3.40 Å
O ×1; neighbours 1 Ni at 1.80 Å, 2 Li at 1.90–1.95 Å, 3 K at 2.67–2.88 Å
O ×1; neighbours 1 Ni at 1.79 Å, 3 Li at 1.90–1.93 Å, 4 K at 2.64–3.53 Å
O ×1; neighbours 1 Ni at 1.78 Å, 2 Li at 1.97–2.01 Å, 5 K at 2.85–3.30 Å
O ×1; neighbours 1 Ni at 1.80 Å, 3 Li at 1.95–2.13 Å, 4 K at 2.83–3.41 Å
O ×1; neighbours 1 Ni at 1.83 Å, 3 Li at 1.90–2.00 Å, 4 K at 2.91–3.42 Å
O ×1; neighbours 1 Ni at 1.78 Å, 2 Li at 1.85–2.14 Å, 3 K at 2.57–2.82 Å
O ×1; neighbours 1 Ni at 1.83 Å, 2 Li at 1.95–2.06 Å, 4 K at 2.83–3.02 Å
Volume 122.2 Å³ per formula unit, formation energy -13.13 eV per formula unit

CsMg14Al
Space group Amm2 (No. 38), 32 atoms in the conventional cell
Cell: a = 10.697 Å, b = 6.675 Å, c = 11.142 Å
Cs ×2; neighbours 14 Mg at 3.15–4.32 Å, 2 Al at 3.45 Å
Mg ×2; neighbours 12 Mg at 3.16–3.44 Å
Mg ×2; neighbours 12 Mg at 3.06–3.34 Å
Mg ×4; neighbours 1 Al at 2.86 Å, 5 Mg at 2.92–3.24 Å, 2 Cs at 3.15–3.37 Å
Mg ×4; neighbours 11 Mg at 3.00–3.34 Å
Mg ×8; neighbours 10 Mg at 3.10–3.40 Å, 1 Cs at 3.64 Å
Mg ×4; neighbours 1 Al at 3.20 Å, 11 Mg at 3.21–3.44 Å, 2 Cs at 4.32 Å
Mg ×4; neighbours 9 Mg at 3.00–3.39 Å, 1 Cs at 3.32 Å
Al ×2; neighbours 4 Mg at 2.86–3.20 Å, 2 Cs at 3.45 Å
Volume 397.8 Å³ per formula unit, formation energy 2.74 eV per formula unit